# Crystal structure (computed, ±0.03 eV/atom)

### NaBaPrFeO6
Space group F-43m (No. 216), 40 atoms in the conventional cell
Cell: a = 8.060 Å
Ba ×4 at 0.7500 0.7500 0.7500; neighbours 12 O at 2.85 Å
Na ×4 at 0.7500 0.7500 0.2500; neighbours 12 O at 2.85 Å
Pr ×4 at 0.0000 0.5000 0.5000; neighbours 6 O at 2.16 Å
Fe ×4 at 0.5000 0.0000 0.0000; neighbours 6 O at 1.87 Å
O ×24 at 0.7680 0.0000 0.5000; neighbours 1 Fe at 1.87 Å, 1 Pr at 2.16 Å, 2 Na at 2.85 Å, 2 Ba at 2.85 Å
Volume 130.9 Å³ per formula unit, formation energy −2.267 eV/atom
Same arrangement of atoms: SrCaTbBiO6, SrCaAlBiO6, KLaHfNbO6, KNdFeHfO6

---

# BaMgCo2PrO6 polymorphs (±7 meV/atom)

1) Cm, 136.2 Å³ per formula unit, energy above the lowest 0 meV/atom; a = 18.807 Å, b = 4.030 Å, c = 3.628 Å, β = 97.7 °
   Ba: 10 O at 2.71–3.02 Å
   Pr: 9 O at 2.33–2.88 Å
   Mg: 5 O at 1.96–2.10 Å
   Co: 5 to 6 O at 1.81–2.19 Å
   O: 0 to 2 Mg at 1.96–2.10 Å, 1 to 2 Co at 1.81–2.19 Å, 0 to 4 Ba at 2.71–3.02 Å, 0 to 4 Pr at 2.33–2.88 Å

2) P1, 136.4 Å³ per formula unit, energy above the lowest 2 meV/atom; a = 3.627 Å, b = 4.048 Å, c = 9.563 Å, α = 77.9 °, β = 83.7 °, γ = 89.9 °
   Ba: 10 O at 2.71–3.03 Å
   Pr: 9 O at 2.33–2.92 Å
   Mg: 5 O at 2.01–2.13 Å
   Co: 5 to 6 O at 1.82–2.17 Å
   O: 0 to 2 Mg at 2.01–2.13 Å, 1 to 2 Co at 1.82–2.17 Å, 0 to 4 Ba at 2.71–3.03 Å, 0 to 4 Pr at 2.33–2.92 Å

3) Cm, 154.9 Å³ per formula unit, energy above the lowest 0 meV/atom; a = 20.527 Å, b = 3.652 Å, c = 4.133 Å, β = 90.3 °
   Ba: 12 O at 2.76–3.39 Å
   Pr: 6 O at 2.25–2.50 Å
   Mg: 5 O at 1.92–2.17 Å
   Co: 5 O at 1.91–2.08 Å
   O: 0 to 2 Mg at 1.92–2.17 Å, 0 to 2 Co at 1.91–2.08 Å, 0 to 4 Ba at 2.76–3.39 Å, 0 to 2 Pr at 2.25–2.50 Å

4) Cm, 138.8 Å³ per formula unit, energy above the lowest 65 meV/atom; a = 20.201 Å, b = 4.102 Å, c = 3.350 Å, β = 90.1 °
   Ba: 9 O at 2.67–3.07 Å
   Pr: 10 O at 2.39–3.28 Å
   Mg: 6 O at 2.09–2.38 Å
   Co: 5 O at 1.80–2.07 Å
   O: 0 to 2 Co at 1.80–2.07 Å, 0 to 4 Ba at 2.67–3.07 Å, 0 to 4 Pr at 2.39–3.28 Å, 0 to 2 Mg at 2.09–2.38 Å